Crystal structures of Na3Pu (calculated, ±0.6 kcal/mol)

1) P6_3/mmc, 146.7 Å³ per formula unit, energy above the lowest 0.0 kcal/mol
   Na: 8 Na at 3.70–3.78 Å, 4 Pu at 3.73 Å
   Pu: 12 Na at 3.73 Å

2) Fm-3m, 145.7 Å³ per formula unit, energy above the lowest 2.0 kcal/mol
   Na: 4 Pu at 3.62 Å, 4 Na at 3.62 Å
   Na: 8 Na at 3.62 Å, 6 Pu at 4.18 Å
   Pu: 14 Na at 3.62–4.18 Å


Crystal structures of Na3Re

1) P6_3/mmc, 107.4 Å³ per formula unit, energy above the lowest 0.0 kcal/mol; a = 6.715 Å, c = 5.500 Å
   Na (0.350, 0.175, 0.750): 8 Na at 3.19–3.53 Å, 4 Re at 3.31–3.36 Å
   Re (0.667, 0.333, 0.250): 12 Na at 3.31–3.36 Å

2) Fm-3m, 106.4 Å³ per formula unit, energy above the lowest 0.0 kcal/mol; a = 7.522 Å
   Na (0.250, 0.250, 0.250): 10 Na at 3.26–3.76 Å, 4 Re at 3.26 Å
   Na (0.500, 0.000, 0.000): 8 Na at 3.26 Å, 6 Re at 3.76 Å
   Re (0.500, 0.500, 0.000): 14 Na at 3.26–3.76 Å


Crystal structures of Na3Rh (±7 meV/atom)

a) P6_3/mmc, 89.4 Å³ per formula unit, relative energy 12 meV/atom; a = 6.335 Å, c = 5.145 Å
   Na (0.358, 0.179, 0.750): 8 Na at 2.93–3.40 Å, 4 Rh at 3.08–3.17 Å
   Rh (0.667, 0.333, 0.250): 12 Na at 3.08–3.17 Å

b) P6_3/mmc, 95.8 Å³ per formula unit, relative energy 6 meV/atom; a = 4.975 Å, c = 8.942 Å
   Na (0.667, 0.333, 0.578): 4 Rh at 2.93–3.26 Å, 10 Na at 3.08–4.10 Å
   Na (0.000, 0.000, 0.750): 3 Rh at 2.87 Å, 12 Na at 3.26–4.10 Å
   Rh (0.333, 0.667, 0.750): 11 Na at 2.87–3.26 Å

c) I4/mmm, 87.3 Å³ per formula unit, relative energy 0 meV/atom; a = 4.551 Å, c = 8.428 Å
   Na (0.000, 0.500, 0.250): 4 Rh at 3.10 Å, 8 Na at 3.10–3.22 Å
   Na (0.000, 0.000, 0.500): 8 Na at 3.10 Å, 4 Rh at 3.22 Å
   Rh (0.000, 0.000, 0.000): 12 Na at 3.10–3.22 Å


Crystal structures of Na3Ru (±0.6 kcal/mol)

a) P4_2/mnm, 106.6 Å³ per formula unit, energy above the lowest 4.1 kcal/mol
   Na: 3 Ru at 3.05 Å, 9 Na at 3.32–3.72 Å
   Na: 7 Na at 3.17–3.32 Å, 4 Ru at 3.22–3.31 Å
   Ru: 10 Na at 3.05–3.31 Å
b) I4/mmm, 95.0 Å³ per formula unit, energy above the lowest 0.0 kcal/mol
   Na: 8 Na at 3.21–3.24 Å, 4 Ru at 3.24 Å
   Na: 4 Ru at 3.21 Å, 8 Na at 3.24 Å
   Ru: 12 Na at 3.21–3.24 Å
c) P6_3/mmc, 96.8 Å³ per formula unit, energy above the lowest 0.0 kcal/mol
   Na: 8 Na at 3.04–3.45 Å, 4 Ru at 3.18–3.25 Å
   Ru: 12 Na at 3.18–3.25 Å


Crystal structures of Na3RuN2 (±4 kJ/mol)

1) Cc, 105.2 Å³ per formula unit, relative energy 0.0 kJ/mol; a = 15.945 Å, b = 13.240 Å, c = 10.808 Å, β = 132.5 °
   Na: 2 to 4 N at 2.27–3.03 Å
   Ru: 2 to 4 N at 1.81–1.92 Å
   N: 1 to 2 Ru at 1.81–1.92 Å, 3 to 6 Na at 2.27–3.03 Å

2) P1, 132.8 Å³ per formula unit, relative energy 58.4 kJ/mol; a = 8.339 Å, b = 8.347 Å, c = 8.771 Å, α = 76.4 °, β = 73.4 °, γ = 66.4 °
   Na: 0 to 4 N at 2.39–3.09 Å
   Ru: 2 to 3 N at 1.82–2.06 Å, 1 Ru at 2.57–2.61 Å
   N: 1 N at 1.22–1.27 Å, 1 to 2 Ru at 1.82–2.06 Å, 3 to 5 Na at 2.39–3.09 Å


Crystal structures of Na3SbF6 (±7 meV/atom)

1) P1, 158.5 Å³ per formula unit, energy above the lowest 0 meV/atom; a = 5.641 Å, b = 5.953 Å, c = 6.103 Å, α = 115.3 °, β = 115.0 °, γ = 95.1 °
   Na: 5 to 6 F at 2.15–2.44 Å
   Sb: 5 F at 1.97–2.24 Å
   F: 2 to 3 Na at 2.15–2.44 Å, 0 to 1 Sb at 1.97–2.24 Å

2) Fm-3m, 161.5 Å³ per formula unit, energy above the lowest 202 meV/atom; a = 8.644 Å
   Na: 0 to 6 F at 2.17 Å
   Sb: 6 F at 2.15 Å
   F: 1 Sb at 2.15 Å, 1 Na at 2.17 Å

3) Cm, 151.9 Å³ per formula unit, energy above the lowest 22 meV/atom; a = 7.933 Å, b = 7.371 Å, c = 6.395 Å, β = 125.6 °
   Na: 5 to 6 F at 2.13–2.63 Å
   Sb: 5 F at 1.99–2.18 Å
   F: 0 to 1 Sb at 1.99–2.18 Å, 2 to 3 Na at 2.13–2.63 Å